Crystal structures of LiPt2Zn (calculated, machine-learned potential, ±0.6 kcal/mol)

1) P4/mmm, 52.3 Å³ per formula unit, relative energy 3.0 kcal/mol; a = 2.976 Å, c = 5.908 Å
   Li (0.000, 0.000, 0.000): 8 Pt at 2.54 Å, 2 Zn at 2.95 Å, 4 Li at 2.98 Å
   Zn (0.000, 0.000, 0.500): 8 Pt at 2.60 Å, 2 Li at 2.95 Å, 4 Zn at 2.98 Å
   Pt (0.500, 0.500, 0.758): 4 Li at 2.54 Å, 4 Zn at 2.60 Å, 6 Pt at 2.85–3.05 Å
2) Fm-3m, 52.6 Å³ per formula unit, relative energy 0.0 kcal/mol; a = 5.947 Å
   Li (0.000, 0.000, 0.000): 8 Pt at 2.57 Å, 6 Zn at 2.97 Å
   Zn (0.500, 0.000, 0.000): 8 Pt at 2.57 Å, 6 Li at 2.97 Å
   Pt (0.750, 0.750, 0.750): 4 Zn at 2.57 Å, 4 Li at 2.57 Å, 6 Pt at 2.97 Å

---

Crystal structures of LiPtN (±1.9 kJ/mol)

a) Pmc2_1, 35.5 Å³ per formula unit, energy above the lowest 37.4 kJ/mol; a = 2.919 Å, b = 5.705 Å, c = 8.526 Å
   Li (0.000, 0.816, 0.646): 3 N at 2.05–2.33 Å
   Li (0.500, 0.580, 0.379): 4 N at 2.10–2.32 Å
   Pt (0.000, 0.330, 0.614): 3 N at 1.98–2.11 Å
   Pt (0.500, 0.057, 0.414): 2 N at 1.97 Å
   N (0.000, 0.129, 0.821): 3 Pt at 1.97–2.11 Å, 3 Li at 2.27–2.33 Å
   N (0.500, 0.435, 0.125): 2 Pt at 1.98 Å, 4 Li at 2.05–2.32 Å

b) P-6m2, 42.3 Å³ per formula unit, energy above the lowest 0.0 kJ/mol; a = 3.639 Å, c = 3.684 Å
   Li (0.000, 0.000, 0.500): 3 N at 2.10 Å
   Pt (0.667, 0.333, 0.000): 2 N at 1.84 Å
   N (0.667, 0.333, 0.500): 2 Pt at 1.84 Å, 3 Li at 2.10 Å